Relaxed crystal structure (computed, machine-learned potential, ±0.03 eV per atom)

### NaEuWSbO6
Space group F-43m (No. 216), 40 atoms in the conventional cell
Cell: a = 8.254 Å
Na ×4 at 0.5000 0.5000 0.0000
Eu ×4 at 0.5000 0.5000 0.5000
Sb ×4 at 0.7500 0.7500 0.2500
W ×4 at 0.7500 0.7500 0.7500
O ×24 at 0.0186 0.2500 0.7500
Volume 140.6 Å³ per formula unit, formation energy −21.13 eV per formula unit
Same arrangement of atoms: SrCaFeZrO6, SrZnSnWO6, BaSrYVO6, NaSrCeNbO6

Relaxed crystal structures (±0.03 eV/atom)

### NaEuTiSnO6
Space group F-43m (No. 216), 40 atoms in the conventional cell
Cell: a = 7.811 Å
Na ×4; neighbours 12 O at 2.76 Å
Eu ×4; neighbours 12 O at 2.76 Å
Ti ×4; neighbours 6 O at 1.91 Å
Sn ×4; neighbours 6 O at 1.99 Å
O ×24; neighbours 1 Ti at 1.91 Å, 1 Sn at 1.99 Å, 2 Na at 2.76 Å, 2 Eu at 2.76 Å
Volume 119.2 Å³ per formula unit, formation energy −2.635 eV/atom

---

### NaEuZrSnO6
Space group P1 (No. 1), 10 atoms in the conventional cell
Cell: a = 5.611 Å, b = 5.616 Å, c = 5.620 Å, α = 60.12 °, β = 60.91 °, γ = 60.46 °
Na ×1; neighbours 7 O at 2.36–3.01 Å
Eu ×1; neighbours 10 O at 2.27–3.30 Å
Zr ×1; neighbours 6 O at 2.05–2.14 Å
Sn ×1; neighbours 6 O at 2.03–2.07 Å
O ×1; neighbours 1 Sn at 2.04 Å, 1 Zr at 2.07 Å, 2 Eu at 2.34–3.30 Å, 1 Na at 2.53 Å
O ×1; neighbours 1 Sn at 2.03 Å, 1 Zr at 2.07 Å, 2 Eu at 2.34–3.28 Å, 1 Na at 2.59 Å
O ×1; neighbours 1 Zr at 2.05 Å, 1 Sn at 2.06 Å, 2 Eu at 2.41–3.25 Å, 1 Na at 2.50 Å
O ×1; neighbours 1 Sn at 2.03 Å, 1 Zr at 2.10 Å, 1 Eu at 2.36 Å, 1 Na at 2.52 Å
O ×1; neighbours 1 Sn at 2.07 Å, 1 Zr at 2.14 Å, 1 Eu at 2.27 Å, 2 Na at 2.88–3.01 Å
O ×1; neighbours 1 Zr at 2.05 Å, 1 Sn at 2.05 Å, 1 Na at 2.36 Å, 2 Eu at 2.62–3.23 Å
Volume 126.6 Å³ per formula unit, formation energy −2.870 eV/atom

---

### NaSrEuWO6
Space group F-43m (No. 216), 40 atoms in the conventional cell
Cell: a = 8.295 Å
Na ×4; neighbours 12 O at 2.94 Å
Sr ×4; neighbours 12 O at 2.94 Å
Eu ×4; neighbours 6 O at 2.24 Å
W ×4; neighbours 6 O at 1.91 Å
O ×24; neighbours 1 W at 1.91 Å, 1 Eu at 2.24 Å, 2 Sr at 2.94 Å, 2 Na at 2.94 Å
Volume 142.7 Å³ per formula unit, formation energy −2.740 eV/atom

---

### NaSrEuWO6
Space group F-43m (No. 216), 40 atoms in the conventional cell
Cell: a = 7.969 Å
Na ×4; neighbours 6 O at 2.09 Å
Sr ×4; neighbours 12 O at 2.82 Å
Eu ×4; neighbours 12 O at 2.82 Å
W ×4; neighbours 6 O at 1.89 Å
O ×24; neighbours 1 W at 1.89 Å, 1 Na at 2.09 Å, 2 Sr at 2.82 Å, 2 Eu at 2.82 Å
Volume 126.5 Å³ per formula unit, formation energy −2.608 eV/atom

---

### NaTbEuWO6
Space group F-43m (No. 216), 40 atoms in the conventional cell
Cell: a = 8.241 Å
Na ×4; neighbours 12 O at 2.92 Å
Tb ×4; neighbours 6 O at 2.21 Å
Eu ×4; neighbours 12 O at 2.92 Å
W ×4; neighbours 6 O at 1.91 Å
O ×24; neighbours 1 W at 1.91 Å, 1 Tb at 2.21 Å, 2 Na at 2.92 Å, 2 Eu at 2.92 Å
Volume 139.9 Å³ per formula unit, formation energy −2.861 eV/atom

---

### NaEuTiO4
Space group Pbcm (No. 57), 28 atoms in the conventional cell
Cell: a = 12.526 Å, b = 5.340 Å, c = 5.257 Å
Na ×4; neighbours 7 O at 2.28–2.86 Å
Eu ×4; neighbours 9 O at 2.23–3.10 Å
Ti ×4; neighbours 6 O at 1.74–2.52 Å
O ×4; neighbours 1 Ti at 1.74 Å, 5 Na at 2.28–2.86 Å
O ×4; neighbours 5 Eu at 2.23–3.10 Å, 1 Ti at 2.52 Å
O ×4; neighbours 2 Ti at 1.92 Å, 2 Eu at 2.48 Å, 2 Na at 2.83 Å
O ×4; neighbours 2 Ti at 1.94 Å, 2 Eu at 2.40 Å
Volume 87.9 Å³ per formula unit, formation energy −3.125 eV/atom